Crystal structures of Li2VHP2O8 (calculated, ±2 kcal/mol)

A) P2_1, 138.8 Å³ per formula unit, energy above the lowest 0.0 kcal/mol; a = 4.793 Å, b = 7.983 Å, c = 7.470 Å, β = 103.8 °
   Li: 5 O at 1.91–2.39 Å
   V: 6 O at 1.95–2.06 Å
   P: 4 O at 1.51–1.57 Å
   H: 1 O at 1.03 Å
   O: 1 P at 1.51–1.57 Å, 1 to 2 Li at 1.91–2.39 Å, 0 to 1 V at 1.95–2.06 Å, 0 to 1 H at 1.03 Å

B) P-1, 147.8 Å³ per formula unit, energy above the lowest 16.7 kcal/mol; a = 4.745 Å, b = 7.900 Å, c = 8.509 Å, α = 98.8 °, β = 102.2 °, γ = 103.9 °
   Li: 4 O at 1.86–2.19 Å
   V: 6 O at 1.95–2.19 Å
   P: 4 O at 1.49–1.61 Å
   H: 1 O at 1.00 Å
   O: 1 P at 1.49–1.61 Å, 0 to 2 Li at 1.86–2.19 Å, 0 to 1 V at 1.95–2.19 Å, 0 to 1 H at 1.00 Å

Relaxed crystal structure (±5 kJ/mol per atom)

VH10NSO9
Space group P2_1 (No. 4), 44 atoms in the conventional cell
Cell: a = 6.216 Å, b = 9.807 Å, c = 6.609 Å, β = 108.02 °
V ×2 at 0.1146 0.9973 0.3807
H ×2 at 0.8164 0.7646 0.7495
H ×2 at 0.2649 0.2147 0.6861
H ×2 at 0.3918 0.3467 0.0652
H ×2 at 0.9026 0.1523 0.7291
H ×2 at 0.6753 0.2237 0.7712
H ×2 at 0.4704 0.8551 0.6987
H ×2 at 0.8834 0.1658 0.9754
H ×2 at 0.7204 0.0545 0.8038
H ×2 at 0.9665 0.2633 0.3288
H ×2 at 0.2989 0.0838 0.8184
S ×2 at 0.4240 0.5047 0.7293
N ×2 at 0.7949 0.1490 0.8187
O ×2 at 0.3777 0.3674 0.2039
O ×2 at 0.8271 0.3606 0.4683
O ×2 at 0.5668 0.5447 0.5939
O ×2 at 0.9611 0.4378 0.8581
O ×2 at 0.8105 0.0343 0.4107
O ×2 at 0.7968 0.6233 0.3142
O ×2 at 0.5532 0.8586 0.2231
O ×2 at 0.9420 0.7073 0.7356
O ×2 at 0.5207 0.0866 0.0798
Volume 191.6 Å³ per formula unit, formation energy -2734 kJ/mol

Relaxed crystal structure (±1.2 kcal/mol per atom)

VH5PO7
Space group P2_1/c (No. 14), 56 atoms in the conventional cell
Cell: a = 7.505 Å, b = 7.341 Å, c = 9.446 Å, β = 95.70 °
V ×4 at 0.4760 0.1440 0.2445; neighbours 6 O at 1.61–2.28 Å
P ×4 at 0.7217 0.1515 0.9899; neighbours 4 O at 1.51–1.58 Å
H ×4 at 0.0436 0.3280 0.1578; neighbours 1 O at 0.97 Å
H ×4 at 0.1356 0.4810 0.2562; neighbours 1 O at 0.98 Å
H ×4 at 0.3203 0.0133 0.4561; neighbours 1 O at 0.98 Å
H ×4 at 0.1701 0.0249 0.3273; neighbours 1 O at 0.98 Å
H ×4 at 0.9742 0.1650 0.8982; neighbours 1 O at 0.99 Å
O ×4 at 0.6986 0.1335 0.1477; neighbours 1 P at 1.52 Å, 1 V at 1.98 Å
O ×4 at 0.6222 0.3196 0.9275; neighbours 1 P at 1.53 Å, 1 V at 1.97 Å
O ×4 at 0.6738 0.9803 0.9068; neighbours 1 P at 1.51 Å, 1 V at 1.95 Å
O ×4 at 0.9288 0.1896 0.9908; neighbours 1 H at 0.99 Å, 1 P at 1.58 Å
O ×4 at 0.2798 0.0835 0.3710; neighbours 2 H at 0.98 Å, 1 V at 2.04 Å
O ×4 at 0.4293 0.1460 0.7078; neighbours 2 V at 1.61–2.28 Å
O ×4 at 0.0254 0.4117 0.2344; neighbours 2 H at 0.97 Å
Volume 129.5 Å³ per formula unit, formation energy -578 kcal/mol

Relaxed crystal structures

V3H4O8
Space group P1 (No. 1), 15 atoms in the conventional cell
Cell: a = 3.835 Å, b = 6.538 Å, c = 6.986 Å, α = 89.77 °, β = 89.74 °, γ = 89.46 °
V ×1 at 0.7751 0.5088 0.9327; neighbours 6 O at 1.60–2.33 Å
V ×1 at 0.7813 0.6157 0.4286; neighbours 5 O at 1.63–1.96 Å
V ×1 at 0.2815 0.3726 0.6400; neighbours 5 O at 1.66–1.96 Å
H ×1 at 0.0410 0.1439 0.0532; neighbours 1 O at 0.96 Å
H ×1 at 0.7537 0.0285 0.9490; neighbours 1 O at 0.97 Å
H ×1 at 0.9904 0.9896 0.4639; neighbours 1 O at 0.99 Å
H ×1 at 0.5786 0.9944 0.4591; neighbours 1 O at 0.99 Å
O ×1 at 0.8079 0.1606 0.0043; neighbours 2 H at 0.96 Å, 1 V at 2.33 Å
O ×1 at 0.7676 0.7524 0.9073; neighbours 1 V at 1.60 Å
O ×1 at 0.7828 0.5058 0.2194; neighbours 2 V at 1.63–2.00 Å
O ×1 at 0.2798 0.4352 0.9013; neighbours 3 V at 1.87–2.00 Å
O ×1 at 0.7853 0.9133 0.4172; neighbours 2 H at 0.99 Å, 1 V at 1.95 Å
O ×1 at 0.2835 0.1390 0.5493; neighbours 1 V at 1.66 Å
O ×1 at 0.7806 0.4321 0.6492; neighbours 4 V at 1.95–2.05 Å
O ×1 at 0.2804 0.6141 0.4867; neighbours 3 V at 1.90–1.96 Å
Volume 175.2 Å³ per formula unit, formation energy -648 kcal/mol

---

K4GeP4Se12
Space group Pca2_1 (No. 29), 84 atoms in the conventional cell
Cell: a = 13.885 Å, b = 7.162 Å, c = 23.933 Å
K ×4 at 0.5267 0.6958 0.9354; neighbours 10 Se at 3.32–4.17 Å
K ×4 at 0.8772 0.8177 0.8411; neighbours 9 Se at 3.37–4.09 Å
K ×4 at 0.1803 0.8326 0.7186; neighbours 8 Se at 3.25–3.91 Å
K ×4 at 0.3363 0.7952 0.5604; neighbours 8 Se at 3.24–3.99 Å
Ge ×4 at 0.5798 0.6544 0.6315; neighbours 4 Se at 2.36–2.38 Å
P ×4 at 0.5970 0.6833 0.7805; neighbours 3 Se at 2.12–2.32 Å, 1 P at 2.26 Å
P ×4 at 0.9502 0.2497 0.7453; neighbours 3 Se at 2.12–2.29 Å, 1 P at 2.26 Å
P ×4 at 0.6057 0.8694 0.5002; neighbours 3 Se at 2.14–2.30 Å, 1 P at 2.24 Å
P ×4 at 0.7138 0.6411 0.5140; neighbours 3 Se at 2.12–2.32 Å, 1 P at 2.24 Å
Se ×4 at 0.5902 0.4173 0.8193; neighbours 1 P at 2.12 Å, 3 K at 3.25–3.53 Å
Se ×4 at 0.6377 0.9177 0.8306; neighbours 1 P at 2.14 Å, 4 K at 3.27–4.09 Å
Se ×4 at 0.6968 0.6827 0.7028; neighbours 1 P at 2.32 Å, 1 Ge at 2.37 Å, 2 K at 3.50–3.72 Å
Se ×4 at 0.8476 0.3207 0.8076; neighbours 1 P at 2.12 Å, 4 K at 3.34–3.94 Å
Se ×4 at 0.9431 0.9734 0.7105; neighbours 1 P at 2.15 Å, 3 K at 3.44–3.91 Å
Se ×4 at 0.9386 0.4616 0.6740; neighbours 1 P at 2.29 Å, 1 Ge at 2.36 Å, 1 K at 3.58 Å
Se ×4 at 0.5620 0.9527 0.5893; neighbours 1 P at 2.30 Å, 1 Ge at 2.38 Å, 2 K at 3.40–3.83 Å
Se ×4 at 0.0174 0.7701 0.9553; neighbours 1 P at 2.14 Å, 4 K at 3.24–3.86 Å
Se ×4 at 0.3182 0.9029 0.9628; neighbours 1 P at 2.14 Å, 3 K at 3.26–3.63 Å
Se ×4 at 0.6174 0.4317 0.5624; neighbours 1 P at 2.32 Å, 1 Ge at 2.36 Å, 2 K at 3.45–3.75 Å
Se ×4 at 0.7499 0.5309 0.9347; neighbours 1 P at 2.12 Å, 4 K at 3.32–4.17 Å
Se ×4 at 0.8269 0.7330 0.5684; neighbours 1 P at 2.14 Å, 3 K at 3.39–3.79 Å
Volume 595.0 Å³ per formula unit, formation energy -304 kcal/mol

Crystal structures of V2H15N3O12 (±5 kcal/mol)

A) P2_1/c, 305.8 Å³ per formula unit, energy above the lowest 102.1 kcal/mol
   V: 5 to 7 O at 1.60–2.27 Å
   H: 0 to 1 O at 0.97–1.01 Å, 0 to 1 N at 1.01–1.04 Å
   N: 1 to 3 H at 1.01–1.04 Å
   O: 0 to 2 V at 1.60–2.27 Å, 0 to 2 H at 0.97–1.01 Å, 0 to 1 O at 1.28–1.47 Å
B) P2_1/c, 277.8 Å³ per formula unit, energy above the lowest 0.0 kcal/mol
   V: 7 O at 1.60–2.46 Å
   H: 0 to 1 N at 1.02 Å, 0 to 1 O at 0.98 Å
   N: 4 H at 1.02 Å
   O: 0 to 2 V at 1.60–2.46 Å, 0 to 2 H at 0.98 Å, 0 to 1 O at 1.46 Å
C) P2_1/c, 315.4 Å³ per formula unit, energy above the lowest 25.0 kcal/mol
   V: 5 to 6 O at 1.59–2.38 Å
   H: 0 to 1 N at 1.02–1.05 Å, 0 to 1 O at 0.97–0.99 Å
   N: 1 to 4 H at 1.02–1.05 Å, 0 to 1 O at 1.21 Å
   O: 0 to 2 H at 0.97–0.99 Å, 0 to 2 V at 1.59–2.38 Å, 0 to 1 O at 1.44 Å, 0 to 1 N at 1.21 Å

Relaxed crystal structure (±5 kJ/mol per atom)

LiFeVH2P2O10
Space group P1 (No. 1), 17 atoms in the conventional cell
Cell: a = 5.611 Å, b = 5.839 Å, c = 7.960 Å, α = 96.01 °, β = 97.41 °, γ = 115.96 °
Li ×1 at 0.8323 0.9163 0.8440; neighbours 3 O at 1.84–1.98 Å
V ×1 at 0.5610 0.8790 0.4174; neighbours 6 O at 1.63–2.03 Å
Fe ×1 at 0.1454 0.1002 0.2865; neighbours 5 O at 1.94–2.25 Å
P ×1 at 0.2189 0.8019 0.6346; neighbours 1 H at 1.39 Å, 3 O at 1.47–1.56 Å
P ×1 at 0.6795 0.1661 0.1032; neighbours 1 H at 1.43 Å, 2 O at 1.61–1.66 Å
H ×1 at 0.0522 0.5371 0.5893; neighbours 1 P at 1.39 Å
H ×1 at 0.8539 0.3767 0.2392; neighbours 1 P at 1.43 Å
O ×1 at 0.6309 0.6241 0.3412; neighbours 1 O at 1.47 Å, 1 V at 1.77 Å
O ×1 at 0.5164 0.8408 0.6630; neighbours 1 P at 1.56 Å, 1 Li at 1.98 Å, 1 V at 2.03 Å
O ×1 at 0.2259 0.9083 0.4621; neighbours 1 P at 1.56 Å, 1 Fe at 2.01 Å, 1 V at 2.03 Å
O ×1 at 0.1537 0.4481 0.9052; neighbours 1 O at 1.21 Å
O ×1 at 0.1317 0.9190 0.7714; neighbours 1 P at 1.47 Å, 1 Li at 1.84 Å
O ×1 at 0.8657 0.0233 0.0870; neighbours 1 P at 1.61 Å, 1 Li at 1.93 Å, 1 Fe at 1.94 Å
O ×1 at 0.3395 0.4895 0.3414; neighbours 1 O at 1.47 Å, 1 Fe at 2.01 Å, 1 V at 2.03 Å
O ×1 at 0.8694 0.1110 0.4652; neighbours 1 V at 1.63 Å, 1 Fe at 2.25 Å
O ×1 at 0.4633 0.0025 0.2224; neighbours 1 P at 1.66 Å, 1 V at 1.89 Å, 1 Fe at 2.20 Å
O ×1 at 0.3896 0.5058 0.9496; neighbours 1 O at 1.21 Å
Volume 228.7 Å³ per formula unit, formation energy -2253 kJ/mol